Crystal structures (computed, machine-learned potential, ±1.2 kcal/mol per atom)

H4N2O3
Space group Pna2_1 (No. 33), 36 atoms in the conventional cell
Cell: a = 7.437 Å, b = 7.057 Å, c = 5.753 Å
H ×4 at 0.9406 0.7827 0.3519; neighbours 1 N at 1.02 Å
H ×4 at 0.8887 0.5712 0.2441; neighbours 1 N at 1.02 Å
H ×4 at 0.0996 0.6172 0.3232; neighbours 1 N at 1.03 Å
H ×4 at 0.5126 0.7812 0.0844; neighbours 1 N at 1.03 Å
N ×4 at 0.9852 0.6734 0.2508; neighbours 4 H at 1.02 Å
N ×4 at 0.8486 0.1141 0.2470; neighbours 3 O at 1.24–1.27 Å
O ×4 at 0.9416 0.2605 0.2676; neighbours 1 N at 1.25 Å
O ×4 at 0.8019 0.0239 0.4277; neighbours 1 N at 1.27 Å
O ×4 at 0.3040 0.4460 0.0532; neighbours 1 N at 1.24 Å
Volume 75.5 Å³ per formula unit, formation energy -105 kcal/mol

H4N2O3
Space group P2_1 (No. 4), 36 atoms in the conventional cell
Cell: a = 7.156 Å, b = 6.313 Å, c = 9.583 Å, β = 90.17 °
H ×2 at 0.8822 0.6515 0.0990; neighbours 1 O at 1.01 Å
H ×2 at 0.3822 0.6485 0.4004; neighbours 1 O at 1.01 Å
H ×2 at 0.1105 0.9529 0.2883; neighbours 1 O at 0.99 Å
H ×2 at 0.8440 0.3769 0.9786; neighbours 1 O at 0.97 Å
H ×2 at 0.6615 0.5027 0.9682; neighbours 1 O at 0.97 Å
H ×2 at 0.6569 0.8723 0.4816; neighbours 1 O at 0.97 Å
H ×2 at 0.8396 0.9980 0.4718; neighbours 1 O at 0.97 Å
H ×2 at 0.3899 0.4535 0.7850; neighbours 1 O at 0.99 Å
N ×2 at 0.6894 0.9521 0.8926
N ×2 at 0.1922 0.9476 0.6100
N ×2 at 0.8654 0.8935 0.2151; neighbours 2 O at 1.36 Å
N ×2 at 0.3656 0.8942 0.2877; neighbours 2 O at 1.36 Å
O ×2 at 0.9722 0.7550 0.1422; neighbours 1 H at 1.01 Å, 1 N at 1.36 Å
O ×2 at 0.4724 0.7529 0.3587; neighbours 1 H at 1.01 Å, 1 N at 1.36 Å
O ×2 at 0.9824 0.0093 0.2967; neighbours 1 H at 0.99 Å, 1 N at 1.36 Å
O ×2 at 0.7616 0.4675 0.0320; neighbours 2 H at 0.97 Å
O ×2 at 0.7392 0.9633 0.5352; neighbours 2 H at 0.97 Å
O ×2 at 0.5179 0.5113 0.7925; neighbours 1 H at 0.99 Å, 1 N at 1.36 Å
Volume 108.2 Å³ per formula unit, formation energy 15 kcal/mol

H6N4O9
Space group P2_1 (No. 4), 38 atoms in the conventional cell
Cell: a = 4.981 Å, b = 11.075 Å, c = 7.191 Å, β = 96.36 °
H ×2 at 0.4677 0.9312 0.2690; neighbours 1 O at 1.00 Å
H ×2 at 0.6694 0.0585 0.8356; neighbours 1 N at 1.03 Å
H ×2 at 0.8684 0.9520 0.7632; neighbours 1 N at 1.02 Å
H ×2 at 1.0000 0.5607 0.0949; neighbours 1 N at 1.03 Å
H ×2 at 0.1900 0.4518 0.0131; neighbours 1 N at 1.03 Å
H ×2 at 0.4877 0.1792 0.1415; neighbours 1 O at 1.00 Å
N ×2 at 0.1645 0.5057 0.1262; neighbours 4 H at 1.02 Å
N ×2 at 0.2645 0.9799 0.4608; neighbours 3 O at 1.20–1.36 Å
N ×2 at 0.6720 0.7507 0.1678; neighbours 3 O at 1.23–1.27 Å
N ×2 at 0.8024 0.2688 0.2138; neighbours 3 O at 1.20–1.36 Å
O ×2 at 0.2957 0.9766 0.2757; neighbours 1 H at 1.00 Å, 1 N at 1.36 Å
O ×2 at 0.4452 0.9361 0.5672; neighbours 1 N at 1.22 Å
O ×2 at 0.0590 0.0259 0.4991; neighbours 1 N at 1.20 Å
O ×2 at 0.5186 0.6995 0.2648; neighbours 1 N at 1.23 Å
O ×2 at 0.0011 0.2786 0.3244; neighbours 1 N at 1.20 Å
O ×2 at 0.7680 0.6946 0.0355; neighbours 1 N at 1.27 Å
O ×2 at 0.7252 0.3376 0.0874; neighbours 1 N at 1.22 Å
O ×2 at 0.7333 0.8595 0.1946; neighbours 1 N at 1.25 Å
O ×2 at 0.6500 0.1689 0.2343; neighbours 1 H at 1.00 Å, 1 N at 1.36 Å
Volume 197.1 Å³ per formula unit, formation energy -205 kcal/mol

H6N4O9
Space group P2_1 (No. 4), 38 atoms in the conventional cell
Cell: a = 4.486 Å, b = 15.252 Å, c = 5.701 Å, β = 92.74 °
H ×2 at 0.6776 0.0676 0.9485; neighbours 1 N at 1.02 Å
H ×2 at 0.4026 0.9943 0.9266; neighbours 1 N at 1.03 Å
H ×2 at 0.7214 0.9698 0.0760; neighbours 1 N at 1.02 Å
H ×2 at 0.4833 0.0423 0.1856; neighbours 1 N at 1.03 Å
H ×2 at 0.9015 0.6281 0.3684; neighbours 1 O at 1.01 Å
H ×2 at 0.7235 0.3115 0.2516; neighbours 1 O at 0.99 Å
N ×2 at 0.4275 0.5187 0.9655; neighbours 4 H at 1.02 Å
N ×2 at 0.1517 0.9899 0.5047; neighbours 3 O at 1.23–1.29 Å
N ×2 at 0.1796 0.7215 0.4024; neighbours 3 O at 1.20–1.35 Å
N ×2 at 0.3656 0.2789 0.0872; neighbours 3 O at 1.20–1.36 Å
O ×2 at 0.0648 0.9708 0.7023; neighbours 1 N at 1.24 Å
O ×2 at 0.0935 0.9442 0.3301; neighbours 1 N at 1.23 Å
O ×2 at 0.3063 0.0601 0.4837; neighbours 1 N at 1.29 Å
O ×2 at 0.4085 0.7519 0.3398; neighbours 1 N at 1.20 Å
O ×2 at 0.1471 0.3069 0.9812; neighbours 1 N at 1.20 Å
O ×2 at 0.0750 0.6508 0.2809; neighbours 1 H at 1.01 Å, 1 N at 1.35 Å
O ×2 at 0.5571 0.3424 0.1677; neighbours 1 H at 0.99 Å, 1 N at 1.36 Å
O ×2 at 0.0330 0.7464 0.5645; neighbours 1 N at 1.22 Å
O ×2 at 0.4330 0.2035 0.1282; neighbours 1 N at 1.21 Å
Volume 194.8 Å³ per formula unit, formation energy -202 kcal/mol

H5NO5
Space group P2_1/c (No. 14), 88 atoms in the conventional cell
Cell: a = 6.265 Å, b = 12.825 Å, c = 10.743 Å, β = 118.27 °
H ×4 at 0.7163 0.7758 0.9637; neighbours 1 O at 0.97 Å
H ×4 at 0.8648 0.0396 0.7410; neighbours 1 O at 1.01 Å
H ×4 at 0.5478 0.8544 0.8439; neighbours 1 O at 0.97 Å
H ×4 at 0.4280 0.6693 0.5978; neighbours 1 O at 1.00 Å
H ×4 at 0.5815 0.7153 0.7651; neighbours 1 O at 1.05 Å
H ×4 at 0.6075 0.5917 0.7217; neighbours 1 O at 1.00 Å
H ×4 at 0.1005 0.8292 0.2294; neighbours 1 O at 1.02 Å
H ×4 at 0.9177 0.2052 0.3980; neighbours 1 O at 0.97 Å
H ×4 at 0.9315 0.6852 0.1797; neighbours 1 O at 0.98 Å
H ×4 at 0.2319 0.8779 0.3942; neighbours 1 O at 1.00 Å
N ×4 at 0.1051 0.5821 0.4061; neighbours 3 O at 1.23–1.27 Å
N ×4 at 0.3010 0.9623 0.6040; neighbours 3 O at 1.22–1.27 Å
O ×4 at 0.5754 0.7815 0.8704; neighbours 2 H at 0.97 Å
O ×4 at 0.5850 0.6658 0.6882; neighbours 3 H at 1.00–1.05 Å
O ×4 at 0.2093 0.5033 0.4709; neighbours 1 N at 1.23 Å
O ×4 at 0.1736 0.6718 0.4556; neighbours 1 N at 1.25 Å
O ×4 at 0.9215 0.5756 0.2842; neighbours 1 N at 1.27 Å
O ×4 at 0.9725 0.7390 0.1301; neighbours 2 H at 0.97 Å
O ×4 at 0.2008 0.8880 0.2945; neighbours 3 H at 1.00–1.02 Å
O ×4 at 0.2590 0.0387 0.5275; neighbours 1 N at 1.22 Å
O ×4 at 0.2857 0.8708 0.5556; neighbours 1 N at 1.27 Å
O ×4 at 0.3600 0.9715 0.7330; neighbours 1 N at 1.26 Å
Volume 95.0 Å³ per formula unit, formation energy -210 kcal/mol

H3NO
Space group P1 (No. 1), 20 atoms in the conventional cell
Cell: a = 5.229 Å, b = 5.605 Å, c = 7.445 Å, α = 86.30 °, β = 72.24 °, γ = 71.96 °
H ×1 at 0.1932 0.6285 0.7911; neighbours 1 O at 0.97 Å
H ×1 at 0.6242 0.2421 0.2298; neighbours 1 N at 1.03 Å
H ×1 at 0.3819 0.4377 0.8968; neighbours 1 O at 0.97 Å
H ×1 at 0.1805 0.9486 0.5538; neighbours 1 O at 0.97 Å
H ×1 at 0.7754 0.7748 0.2451; neighbours 1 H at 0.74 Å
H ×1 at 0.9487 0.8105 0.6010; neighbours 1 O at 0.98 Å
H ×1 at 0.7219 0.5202 0.4879; neighbours 1 O at 0.97 Å
H ×1 at 0.7475 0.5039 0.6892; neighbours 1 O at 0.97 Å
H ×1 at 0.3782 0.2523 0.6091; neighbours 1 N at 1.03 Å
H ×1 at 0.8715 0.7057 0.1561; neighbours 1 H at 0.74 Å
H ×1 at 0.9092 0.3599 0.9165; neighbours 1 O at 0.97 Å
H ×1 at 0.8489 0.1455 0.8327; neighbours 1 O at 0.98 Å
N ×1 at 0.4230 0.1874 0.4729; neighbours 1 H at 1.03 Å, 1 N at 1.24 Å
N ×1 at 0.2344 0.0089 0.1362; neighbours 1 N at 1.10 Å
N ×1 at 0.3955 0.9141 0.0075; neighbours 1 N at 1.10 Å
N ×1 at 0.5785 0.3009 0.3675; neighbours 1 H at 1.03 Å, 1 N at 1.24 Å
O ×1 at 0.2153 0.4703 0.8562; neighbours 2 H at 0.97 Å
O ×1 at 0.0454 0.8959 0.6562; neighbours 2 H at 0.97 Å
O ×1 at 0.7564 0.6098 0.5811; neighbours 2 H at 0.97 Å
O ×1 at 0.7558 0.2984 0.9125; neighbours 2 H at 0.97 Å
Volume 49.4 Å³ per formula unit, formation energy -68 kcal/mol

H4N2O3
Space group P1 (No. 1), 9 atoms in the conventional cell
Cell: a = 4.302 Å, b = 4.314 Å, c = 4.856 Å, α = 96.98 °, β = 95.72 °, γ = 101.59 °
H ×1 at 0.7051 0.7195 0.9685; neighbours 1 N at 1.04 Å
H ×1 at 0.2347 0.2331 0.0492; neighbours 1 O at 0.98 Å
H ×1 at 0.1631 0.6962 0.5231; neighbours 1 O at 0.97 Å
H ×1 at 0.6985 0.1621 0.5250; neighbours 1 O at 0.97 Å
N ×1 at 0.8850 0.8934 0.9180; neighbours 1 H at 1.04 Å
N ×1 at 0.4458 0.4413 0.4142; neighbours 3 O at 1.39–1.41 Å
O ×1 at 0.4172 0.4094 0.1240; neighbours 1 H at 0.98 Å, 1 N at 1.39 Å
O ×1 at 0.1428 0.4662 0.4904; neighbours 1 H at 0.97 Å, 1 N at 1.41 Å
O ×1 at 0.4685 0.1395 0.4876; neighbours 1 H at 0.97 Å, 1 N at 1.41 Å
Volume 86.9 Å³ per formula unit, formation energy 10 kcal/mol

H4N2O3
Space group Pmmn (No. 59), 18 atoms in the conventional cell, origin choice 2
Cell: a = 5.111 Å, b = 5.700 Å, c = 4.890 Å
H ×4 at 0.2500 0.6013 0.8058; neighbours 1 N at 1.03 Å
H ×4 at 0.0871 0.7500 0.0457; neighbours 1 N at 1.02 Å
N ×2 at 0.2500 0.7500 0.9238; neighbours 4 H at 1.02 Å
N ×2 at 0.2500 0.2500 0.4928; neighbours 3 O at 1.24–1.28 Å
O ×2 at 0.2500 0.2500 0.7541; neighbours 1 N at 1.28 Å
O ×4 at 0.2500 0.4400 0.3696; neighbours 1 N at 1.24 Å
Volume 71.2 Å³ per formula unit, formation energy -106 kcal/mol

* * *

Crystal structures (±0.05 eV/atom)

### H5NO2
Space group P2_1/c (No. 14), 32 atoms in the conventional cell
Cell: a = 6.135 Å, b = 6.723 Å, c = 6.178 Å, β = 115.40 °
H ×4 at 0.7939 0.4860 0.1449; neighbours 1 N at 1.05 Å
H ×4 at 0.7162 0.4693 0.3723; neighbours 1 N at 1.03 Å
H ×4 at 0.6087 0.2996 0.1508; neighbours 1 N at 1.03 Å
H ×4 at 0.9077 0.2953 0.3504; neighbours 1 N at 1.05 Å
H ×4 at 0.2622 0.3229 0.2814; neighbours 1 O at 1.02 Å
N ×4 at 0.7561 0.3849 0.2546; neighbours 4 H at 1.03–1.05 Å
O ×4 at 0.1682 0.1775 0.5059; neighbours 1 O at 1.48 Å
O ×4 at 0.3267 0.3232 0.4631; neighbours 1 H at 1.02 Å, 1 O at 1.48 Å
Volume 57.5 Å³ per formula unit, formation energy −0.493 eV/atom

---

### HNO
Space group C2/c (No. 15), 24 atoms in the conventional cell
Cell: a = 7.419 Å, b = 6.081 Å, c = 6.224 Å, β = 121.19 °
H ×8 at 0.7229 0.5584 0.9735; neighbours 1 O at 1.00 Å
N ×4 at 0.5000 0.1021 0.2500; neighbours 1 N at 1.18 Å, 2 O at 1.37 Å
N ×4 at 0.0000 0.7963 0.2500; neighbours 1 N at 1.18 Å
O ×8 at 0.3414 0.9609 0.0929; neighbours 1 H at 1.00 Å, 1 N at 1.37 Å
Volume 30.0 Å³ per formula unit, formation energy −0.039 eV/atom

---

### H7NO6
Space group P2_12_12_1 (No. 19), 56 atoms in the conventional cell
Cell: a = 4.743 Å, b = 9.009 Å, c = 13.244 Å
H ×4 at 0.3981 0.7138 0.2136; neighbours 1 O at 0.98 Å
H ×4 at 0.7048 0.7452 0.1798; neighbours 1 O at 0.96 Å
H ×4 at 0.5265 0.8041 0.4238; neighbours 1 O at 0.97 Å
H ×4 at 0.5129 0.6926 0.5135; neighbours 1 O at 0.97 Å
H ×4 at 0.8669 0.5442 0.2956; neighbours 1 O at 1.00 Å
H ×4 at 0.6128 0.4264 0.3258; neighbours 1 O at 1.01 Å
H ×4 at 0.6314 0.5936 0.3864; neighbours 1 O at 1.05 Å
N ×4 at 0.8560 0.9927 0.3487; neighbours 3 O at 1.24–1.28 Å
O ×4 at 0.0240 0.8879 0.3543; neighbours 1 N at 1.24 Å
O ×4 at 0.9093 0.0994 0.2874; neighbours 1 N at 1.28 Å
O ×4 at 0.6377 0.9984 0.3995; neighbours 1 N at 1.24 Å
O ×4 at 0.5466 0.7891 0.2143; neighbours 2 H at 0.96 Å
O ×4 at 0.4762 0.7025 0.4416; neighbours 2 H at 0.97 Å
O ×4 at 0.7418 0.5076 0.3512; neighbours 3 H at 1.00–1.05 Å
Volume 141.5 Å³ per formula unit, formation energy −0.868 eV/atom

---

### H4N2O3
Space group P2_1/c (No. 14), 36 atoms in the conventional cell
Cell: a = 5.175 Å, b = 8.621 Å, c = 7.756 Å, β = 123.36 °
H ×4 at 0.4725 0.5099 0.7800; neighbours 1 N at 1.03 Å
H ×4 at 0.8219 0.5346 0.8216; neighbours 1 N at 1.03 Å
H ×4 at 0.8970 0.2375 0.8249; neighbours 1 O at 0.98 Å
H ×4 at 0.5148 0.7954 0.0750; neighbours 1 O at 1.00 Å
N ×4 at 0.6275 0.9086 0.2941; neighbours 2 H at 1.03 Å, 1 N at 1.45 Å
N ×4 at 0.2746 0.3358 0.0110; neighbours 3 O at 1.28–1.42 Å, 1 N at 1.45 Å
O ×4 at 0.1774 0.4271 0.8564; neighbours 1 N at 1.28 Å
O ×4 at 0.0427 0.2277 0.9747; neighbours 1 H at 0.98 Å, 1 N at 1.42 Å
O ×4 at 0.4613 0.7515 0.9396; neighbours 1 H at 1.00 Å, 1 N at 1.42 Å
Volume 72.2 Å³ per formula unit, formation energy −0.264 eV/atom